## Crystal structure (computed, machine-learned potential, ±0.05 eV per atom)

### Sr3GaAs3
Space group Pnma (No. 62), 56 atoms in the conventional cell
Cell: a = 12.711 Å, b = 19.207 Å, c = 6.469 Å
Sr ×8 at 0.5126 0.5741 0.7224; neighbours 1 Ga at 3.10 Å, 6 As at 3.14–3.45 Å, 9 Sr at 4.06–4.59 Å
Sr ×8 at 0.7647 0.0733 0.6917; neighbours 1 Ga at 3.12 Å, 6 As at 3.13–3.47 Å, 9 Sr at 4.15–4.46 Å
Sr ×4 at 0.7680 0.2500 0.3121; neighbours 6 As at 3.12–3.41 Å, 2 Ga at 3.23 Å, 7 Sr at 4.13–4.42 Å
Sr ×4 at 0.9808 0.2500 0.8298; neighbours 6 As at 3.13–3.38 Å, 2 Ga at 3.22 Å, 7 Sr at 4.13–4.46 Å
Ga ×8 at 0.6265 0.1631 0.9864; neighbours 4 As at 2.48–2.54 Å, 4 Sr at 3.10–3.23 Å
As ×4 at 0.7352 0.2500 0.7896; neighbours 2 Ga at 2.51 Å, 6 Sr at 3.12–3.47 Å
As ×4 at 0.5166 0.2500 0.1877; neighbours 2 Ga at 2.54 Å, 6 Sr at 3.15–3.45 Å
As ×8 at 0.5109 0.0896 0.7662; neighbours 1 Ga at 2.49 Å, 6 Sr at 3.16–3.34 Å
As ×8 at 0.7586 0.5896 0.7068; neighbours 1 Ga at 2.48 Å, 6 Sr at 3.13–3.36 Å
Volume 197.4 Å³ per formula unit, formation energy -8.26 eV per formula unit